## Relaxed crystal structures (computed, ±0.04 eV per atom)

BaIO5
Space group P-1 (No. 2), 14 atoms in the conventional cell
Cell: a = 4.660 Å, b = 7.869 Å, c = 8.218 Å, α = 62.42 °, β = 74.19 °, γ = 79.07 °
Ba ×2 at 0.2245 0.7553 0.9092
I ×2 at 0.0727 0.2809 0.4210
O ×2 at 0.3204 0.2536 0.7837
O ×2 at 0.4965 0.3578 0.7723
O ×2 at 0.2135 0.3875 0.1413
O ×2 at 0.1590 0.8901 0.2046
O ×2 at 0.6193 0.0237 0.8050
Volume 128.2 Å³ per formula unit, formation energy -6.19 eV per formula unit

BaI2O
Space group Pnma (No. 62), 16 atoms in the conventional cell
Cell: a = 9.726 Å, b = 4.500 Å, c = 11.706 Å
Ba ×4 at 0.2267 0.2500 0.8787
I ×4 at 0.1300 0.7500 0.1026
I ×4 at 0.0515 0.7500 0.6494
O ×4 at 0.3514 0.7500 0.8569
Volume 128.1 Å³ per formula unit, formation energy -6.61 eV per formula unit

Ba5I2O12
Space group Pnma (No. 62), 76 atoms in the conventional cell
Cell: a = 19.687 Å, b = 5.858 Å, c = 10.549 Å
Ba ×4 at 0.5479 0.2500 0.4105
Ba ×4 at 0.6404 0.2500 0.1160
Ba ×4 at 0.7003 0.2500 0.7594
Ba ×4 at 0.8426 0.2500 0.0239
Ba ×4 at 0.9269 0.2500 0.4085
I ×4 at 0.5139 0.2500 0.7508
I ×4 at 0.7384 0.2500 0.3976
O ×8 at 0.5363 0.5214 0.1671
O ×8 at 0.6882 0.0226 0.3153
O ×8 at 0.7878 0.0226 0.4812
O ×8 at 0.9353 0.5183 0.1706
O ×4 at 0.5766 0.2500 0.8867
O ×4 at 0.8030 0.2500 0.2660
O ×4 at 0.9560 0.2500 0.8926
O ×4 at 0.1723 0.2500 0.9763
Volume 304.2 Å³ per formula unit, formation energy -40.90 eV per formula unit

Ba2PIO4
Space group P2_1/c (No. 14), 32 atoms in the conventional cell
Cell: a = 9.295 Å, b = 9.210 Å, c = 8.807 Å, β = 111.63 °
Ba ×4 at 0.1608 0.6924 0.0406
Ba ×4 at 0.7476 0.6726 0.5495
P ×4 at 0.9621 0.9441 0.7619
I ×4 at 0.5044 0.0760 0.7421
O ×4 at 0.1390 0.9155 0.8327
O ×4 at 0.0659 0.8969 0.2066
O ×4 at 0.1181 0.3338 0.6647
O ×4 at 0.9027 0.5826 0.0757
Volume 175.2 Å³ per formula unit, formation energy -24.67 eV per formula unit

BaPdI4O12
Space group P1 (No. 1), 18 atoms in the conventional cell
Cell: a = 5.717 Å, b = 7.276 Å, c = 8.060 Å, α = 105.48 °, β = 94.13 °, γ = 112.51 °
Ba ×1 at 0.0343 0.7454 0.7497
Pd ×1 at 0.2432 0.7415 0.2275
I ×1 at 0.3421 0.3897 0.9259
I ×1 at 0.3290 0.4327 0.4393
I ×1 at 0.6410 0.0883 0.6007
I ×1 at 0.7140 0.0539 0.0969
O ×1 at 0.1426 0.5381 0.9849
O ×1 at 0.4680 0.3973 0.1391
O ×1 at 0.0632 0.1406 0.8512
O ×1 at 0.1012 0.5162 0.3402
O ×1 at 0.1923 0.4315 0.6345
O ×1 at 0.6031 0.6842 0.5262
O ×1 at 0.3147 0.9504 0.4642
O ×1 at 0.6602 0.3469 0.6247
O ×1 at 0.5177 0.0635 0.7985
O ×1 at 0.3688 0.9644 0.1105
O ×1 at 0.8467 0.0757 0.3149
O ×1 at 0.7120 0.8065 0.9751
Volume 292.7 Å³ per formula unit, formation energy -13.92 eV per formula unit

Ba5Re3IO15
Space group P6_3cm (No. 185), 48 atoms in the conventional cell
Cell: a = 11.002 Å, c = 7.791 Å
Ba ×6 at 0.2729 0.0000 0.2712
Ba ×4 at 0.3333 0.6667 0.0300
Re ×6 at 0.6078 0.0000 0.3250
I ×2 at 0.0000 0.0000 0.5106
O ×6 at 0.6990 0.0000 0.1434
O ×12 at 0.4473 0.5780 0.2856
O ×12 at 0.2585 0.3903 0.4647
Volume 408.4 Å³ per formula unit, formation energy -59.55 eV per formula unit

BaTiI6O18
Space group R3 (No. 146), 78 atoms in the conventional cell
Cell: a = 11.201 Å, c = 11.057 Å
Ba ×3 at 0.0000 0.0000 0.6596
Ti ×3 at 0.0000 0.0000 0.0145
I ×9 at 0.2867 0.9323 0.5553
I ×9 at 0.7203 0.0633 0.4408
O ×9 at 0.2745 0.7614 0.5563
O ×9 at 0.7338 0.2372 0.4370
O ×9 at 0.1498 0.8831 0.4481
O ×9 at 0.8556 0.1146 0.5507
O ×9 at 0.1882 0.9041 0.6938
O ×9 at 0.8097 0.0929 0.2998
Volume 400.5 Å³ per formula unit, formation energy -24.48 eV per formula unit

BaU2I2O13
Space group P2_1/c (No. 14), 72 atoms in the conventional cell
Cell: a = 7.869 Å, b = 6.944 Å, c = 21.435 Å, β = 98.36 °
Ba ×4 at 0.3638 0.8742 0.8604
U ×4 at 0.8975 0.6707 0.8759
U ×4 at 0.0231 0.6945 0.7175
I ×4 at 0.6620 0.6779 0.0289
I ×4 at 0.8066 0.1718 0.9510
O ×4 at 0.8096 0.5852 0.9783
O ×4 at 0.7201 0.9290 0.0342
O ×4 at 0.4693 0.6839 0.9717
O ×4 at 0.8971 0.3092 0.8906
O ×4 at 0.9122 0.9517 0.9343
O ×4 at 0.5956 0.1438 0.9083
O ×4 at 0.1256 0.6438 0.9079
O ×4 at 0.6693 0.7067 0.8481
O ×4 at 0.9847 0.8784 0.8096
O ×4 at 0.2472 0.6691 0.7536
O ×4 at 0.8024 0.7156 0.6771
O ×4 at 0.0701 0.0118 0.7078
O ×4 at 0.4930 0.9270 0.7317
Volume 289.7 Å³ per formula unit, formation energy -34.38 eV per formula unit


## Mixtures of solids and their lowest-energy products at 0 K

BaI2 + PdI2: no products of lower energy found
2 Rh2Se3 + 3 Th → 4 Rh + 3 ThSe2   -303 ± 11 kcal/mol
ReO2 + Os: no products of lower energy found
Pr2O3 + Rh: no products of lower energy found


## Relaxed crystal structures (±3 kJ/mol per atom)

Ba6Ca11I34
Space group P-1 (No. 2), 51 atoms in the conventional cell
Cell: a = 10.871 Å, b = 14.631 Å, c = 14.979 Å, α = 86.34 °, β = 71.36 °, γ = 74.92 °
Ba ×2; neighbours 8 I at 3.49–3.85 Å
Ba ×2; neighbours 8 I at 3.40–3.81 Å
Ba ×2; neighbours 6 I at 3.38–3.77 Å
Ca ×1; neighbours 6 I at 3.05–3.17 Å
Ca ×2; neighbours 6 I at 3.04–3.21 Å
Ca ×2; neighbours 6 I at 3.06–3.16 Å
Ca ×2; neighbours 6 I at 3.10–3.31 Å
Ca ×2; neighbours 6 I at 3.04–3.18 Å
Ca ×2; neighbours 6 I at 3.02–3.24 Å
I ×2; neighbours 2 Ca at 3.07–3.11 Å, 1 Ba at 3.46 Å
I ×2; neighbours 2 Ca at 3.07–3.18 Å, 1 Ba at 3.56 Å
I ×2; neighbours 2 Ca at 3.06–3.10 Å, 1 Ba at 3.81 Å
I ×2; neighbours 2 Ca at 3.04–3.23 Å, 1 Ba at 3.38 Å
I ×2; neighbours 2 Ca at 3.07–3.21 Å, 2 Ba at 3.48–3.77 Å
I ×2; neighbours 2 Ca at 3.09–3.13 Å, 1 Ba at 3.50 Å
I ×2; neighbours 2 Ca at 3.05–3.31 Å, 1 Ba at 3.46 Å
I ×2; neighbours 1 Ca at 3.13 Å, 3 Ba at 3.49–3.78 Å
I ×2; neighbours 2 Ca at 3.02–3.15 Å, 1 Ba at 3.56 Å
I ×2; neighbours 3 Ca at 3.09–3.17 Å
I ×2; neighbours 2 Ca at 3.13 Å, 1 Ba at 3.57 Å
I ×2; neighbours 3 Ca at 3.06–3.18 Å, 1 Ba at 3.69 Å
I ×2; neighbours 2 Ca at 3.05–3.07 Å, 1 Ba at 3.55 Å
I ×2; neighbours 2 Ca at 3.10–3.13 Å, 1 Ba at 3.40 Å
I ×2; neighbours 1 Ca at 3.07 Å, 2 Ba at 3.52–3.62 Å
I ×2; neighbours 2 Ca at 3.16–3.24 Å, 2 Ba at 3.55–3.85 Å
I ×2; neighbours 1 Ca at 3.04 Å, 2 Ba at 3.45–3.57 Å
Volume 2179.3 Å³ per formula unit, formation energy -9161 kJ/mol

Ba2Ca7I18
Space group P-1 (No. 2), 27 atoms in the conventional cell
Cell: a = 10.145 Å, b = 10.858 Å, c = 11.366 Å, α = 95.11 °, β = 116.07 °, γ = 95.86 °
Ba ×2; neighbours 7 I at 3.46–3.85 Å
Ca ×2; neighbours 6 I at 3.03–3.28 Å
Ca ×1; neighbours 6 I at 3.08–3.16 Å
Ca ×2; neighbours 6 I at 3.06–3.21 Å
Ca ×2; neighbours 6 I at 3.03–3.19 Å
I ×2; neighbours 2 Ca at 3.08–3.11 Å, 1 Ba at 3.69 Å
I ×2; neighbours 2 Ca at 3.11–3.14 Å, 1 Ba at 3.59 Å
I ×2; neighbours 2 Ca at 3.08 Å, 1 Ba at 3.57 Å
I ×2; neighbours 3 Ca at 3.08–3.11 Å
I ×2; neighbours 3 Ca at 3.11 Å
I ×2; neighbours 2 Ca at 3.03–3.07 Å, 1 Ba at 3.46 Å
I ×2; neighbours 2 Ca at 3.03–3.06 Å
I ×2; neighbours 3 Ca at 3.19–3.28 Å, 1 Ba at 3.85 Å
I ×2; neighbours 2 Ca at 3.16–3.18 Å, 2 Ba at 3.54–3.80 Å
Volume 1106.1 Å³ per formula unit, formation energy -4793 kJ/mol

BaCa2I6
Space group P2_1/c (No. 14), 18 atoms in the conventional cell
Cell: a = 6.950 Å, b = 7.951 Å, c = 15.033 Å, β = 112.32 °
Ba ×2; neighbours 6 I at 3.37–3.45 Å
Ca ×4; neighbours 6 I at 3.13–3.24 Å
I ×4; neighbours 2 Ca at 3.14–3.17 Å, 1 Ba at 3.40 Å
I ×4; neighbours 2 Ca at 3.13–3.18 Å, 1 Ba at 3.37 Å
I ×4; neighbours 2 Ca at 3.20–3.24 Å, 1 Ba at 3.45 Å
Volume 384.2 Å³ per formula unit, formation energy -1584 kJ/mol


## Mixtures of solids and their lowest-energy products at 0 K

BaI2 + Sn: no products of lower energy found
Er2Te3 + 6 Cs -> 2 Er + 3 Cs2Te   -2.77 ± 0.4 eV
AsCl3 + YbCl3: no products of lower energy found
BeSe + 2 Rb -> Be + Rb2Se   -1.64 ± 0.15 eV


## BaIO5 polymorphs (±7 meV/atom)

1) P-1, 154.7 Å³ per formula unit, energy above the lowest 0 meV/atom; a = 4.433 Å, b = 7.864 Å, c = 9.231 Å, α = 79.2 °, β = 82.5 °, γ = 79.5 °
   Ba (0.176, 0.735, 0.961): 8 O at 2.67–3.41 Å
   I (0.233, 0.430, 0.342): 1 O at 1.98 Å
   O (0.273, 0.070, 0.887): 1 O at 1.33 Å, 2 Ba at 2.69 Å
   O (0.371, 0.222, 0.876): 1 O at 1.33 Å, 2 Ba at 2.69–2.77 Å
   O (0.245, 0.418, 0.129): 1 I at 1.98 Å, 3 Ba at 2.67–2.72 Å
   O (0.120, 0.966, 0.324): 1 O at 1.21 Å, 1 Ba at 3.41 Å
   O (0.679, 0.066, 0.594): 1 O at 1.21 Å

2) P-1, 137.3 Å³ per formula unit, energy above the lowest 20 meV/atom; a = 4.543 Å, b = 8.297 Å, c = 8.347 Å, α = 111.0 °, β = 102.8 °, γ = 100.3 °
   Ba (0.849, 0.754, 0.078): 10 O at 2.66–3.57 Å
   I (0.532, 0.272, 0.590): 1 O at 1.97 Å
   O (0.935, 0.303, 0.266): 1 O at 1.21 Å, 1 Ba at 3.15 Å
   O (0.752, 0.390, 0.248): 1 O at 1.21 Å, 2 Ba at 3.09–3.57 Å
   O (0.673, 0.406, 0.855): 1 I at 1.97 Å, 3 Ba at 2.66–2.80 Å
   O (0.737, 0.924, 0.829): 1 O at 1.33 Å, 2 Ba at 2.71–2.91 Å
   O (0.438, 0.963, 0.148): 1 O at 1.33 Å, 2 Ba at 2.73–2.79 Å

3) P-1, 164.6 Å³ per formula unit, energy above the lowest 74 meV/atom; a = 6.512 Å, b = 7.529 Å, c = 7.786 Å, α = 115.7 °, β = 104.1 °, γ = 92.1 °
   Ba (0.157, 0.339, 0.192): 6 O at 2.70–3.30 Å, 3 I at 3.44–3.47 Å
   I (0.690, 0.295, 0.317): 3 Ba at 3.44–3.47 Å
   O (0.673, 0.739, 0.184): 1 O at 1.21 Å, 1 Ba at 3.20 Å
   O (0.775, 0.821, 0.357): 1 O at 1.21 Å
   O (0.144, 0.664, 0.129): 1 O at 1.34 Å, 2 Ba at 2.70–2.77 Å
   O (0.110, 0.966, 0.159): 1 O at 1.34 Å, 2 Ba at 2.71–2.78 Å
   O (0.777, 0.140, 0.763): 2 O at 1.34 Å, 1 Ba at 3.30 Å

4) P-1, 128.2 Å³ per formula unit, energy above the lowest 13 meV/atom; a = 4.660 Å, b = 7.869 Å, c = 8.218 Å, α = 62.4 °, β = 74.2 °, γ = 79.1 °
   Ba (0.225, 0.755, 0.909): 10 O at 2.63–3.62 Å
   I (0.073, 0.281, 0.421): 1 O at 2.01 Å
   O (0.320, 0.254, 0.784): 1 O at 1.22 Å, 1 Ba at 3.04 Å
   O (0.496, 0.358, 0.772): 1 O at 1.22 Å, 2 Ba at 2.93–3.62 Å
   O (0.214, 0.388, 0.141): 1 I at 2.01 Å, 3 Ba at 2.63–2.71 Å
   O (0.159, 0.890, 0.205): 1 O at 1.31 Å, 2 Ba at 2.91–2.99 Å
   O (0.619, 0.024, 0.805): 1 O at 1.31 Å, 2 Ba at 2.74–3.25 Å


## Mixtures of solids and their lowest-energy products at 0 K

BaI2 + Lu: no products of lower energy found

Ag2O + CoO -> Ag + AgCoO2
Formation energies (eV): Ag2O -0.36; CoO -2.41; Ag 0.00; AgCoO2 -3.84.
ΔE = 1×(0.00) + 1×(-3.84) − 1×(-0.36) − 1×(-2.41) = -1.07 ± 0.1 eV